## LiSnP3O9 polymorphs (computed, ±2 kcal/mol)

a) P-1, 192.6 Å³ per formula unit, energy above the lowest 2.6 kcal/mol
   Li: 4 to 5 O at 1.87–2.19 Å
   Sn: 4 O at 2.10–2.71 Å
   P: 4 O at 1.47–1.61 Å
   O: 1 to 2 P at 1.47–1.61 Å, 0 to 3 Li at 1.87–2.19 Å, 0 to 2 Sn at 2.10–2.71 Å

b) P-1, 173.4 Å³ per formula unit, energy above the lowest 0.0 kcal/mol
   Li: 4 O at 1.90–2.10 Å
   Sn: 4 O at 2.18–2.60 Å
   P: 4 O at 1.46–1.61 Å
   O: 1 to 2 P at 1.46–1.61 Å, 0 to 1 Li at 1.90–2.10 Å, 0 to 1 Sn at 2.18–2.60 Å

c) Pnma, 185.8 Å³ per formula unit, energy above the lowest 16.4 kcal/mol
   Li: 4 O at 1.97–2.46 Å
   Sn: 4 O at 2.13–2.60 Å
   P: 4 O at 1.47–1.63 Å
   O: 1 to 2 P at 1.47–1.63 Å, 0 to 1 Li at 1.97–2.46 Å, 0 to 1 Sn at 2.13–2.60 Å

d) P2_12_12_1, 186.3 Å³ per formula unit, energy above the lowest 6.5 kcal/mol
   Li: 5 O at 1.87–2.44 Å
   Sn: 5 O at 2.17–2.55 Å
   P: 4 O at 1.47–1.60 Å
   O: 1 to 2 P at 1.47–1.60 Å, 0 to 1 Li at 1.87–2.44 Å, 0 to 1 Sn at 2.17–2.55 Å

e) P2_12_12_1, 173.3 Å³ per formula unit, energy above the lowest 5.2 kcal/mol
   Li: 5 O at 1.92–2.41 Å
   Sn: 5 O at 2.28–2.69 Å
   P: 4 O at 1.46–1.61 Å
   O: 1 to 2 P at 1.46–1.61 Å, 0 to 1 Li at 1.92–2.41 Å, 0 to 1 Sn at 2.28–2.69 Å

f) P2_12_12_1, 234.6 Å³ per formula unit, energy above the lowest 16.4 kcal/mol
   Li: 3 O at 1.81–1.86 Å
   Sn: 3 O at 2.12–2.16 Å
   P: 4 O at 1.47–1.61 Å
   O: 1 to 2 P at 1.47–1.61 Å, 0 to 1 Sn at 2.12–2.16 Å, 0 to 1 Li at 1.81–1.86 Å


## Sn2P2O7 polymorphs (±7 kJ/mol)

A) C2/c, 168.5 Å³ per formula unit, relative energy 50.3 kJ/mol; a = 6.872 Å, b = 8.214 Å, c = 12.010 Å, β = 96.0 °
   Sn: 3 O at 2.09–2.11 Å
   P: 4 O at 1.51–1.61 Å
   O: 1 to 2 P at 1.51–1.61 Å, 0 to 1 Sn at 2.09–2.11 Å
B) P-1, 173.7 Å³ per formula unit, relative energy 10.0 kJ/mol; a = 7.088 Å, b = 7.162 Å, c = 8.484 Å, α = 98.4 °, β = 107.1 °, γ = 116.8 °
   Sn: 4 O at 2.10–2.86 Å
   P: 4 O at 1.50–1.60 Å
   O: 1 to 2 P at 1.50–1.60 Å, 0 to 2 Sn at 2.10–2.86 Å
C) P-1, 157.0 Å³ per formula unit, relative energy 33.0 kJ/mol; a = 6.897 Å, b = 6.920 Å, c = 13.352 Å, α = 80.4 °, β = 88.2 °, γ = 89.6 °
   Sn: 4 to 5 O at 2.16–2.93 Å
   P: 4 O at 1.48–1.62 Å
   O: 1 to 2 P at 1.48–1.62 Å, 0 to 2 Sn at 2.16–2.93 Å
D) P2_1/c, 153.8 Å³ per formula unit, relative energy 25.4 kJ/mol; a = 7.331 Å, b = 9.310 Å, c = 9.724 Å, β = 112.0 °
   Sn: 5 O at 2.16–2.60 Å
   P: 4 O at 1.49–1.63 Å
   O: 1 to 2 P at 1.49–1.63 Å, 0 to 2 Sn at 2.16–2.60 Å
E) P-1, 164.6 Å³ per formula unit, relative energy 0.0 kJ/mol; a = 5.251 Å, b = 11.402 Å, c = 11.532 Å, α = 100.9 °, β = 99.0 °, γ = 98.5 °
   Sn: 3 to 4 O at 2.10–2.82 Å
   P: 4 O at 1.50–1.61 Å
   O: 1 to 2 P at 1.50–1.61 Å, 0 to 2 Sn at 2.10–2.82 Å
F) C2/c, 152.1 Å³ per formula unit, relative energy 39.9 kJ/mol; a = 10.205 Å, b = 10.112 Å, c = 6.981 Å, β = 122.3 °
   Sn: 5 O at 2.11–2.87 Å
   P: 4 O at 1.51–1.59 Å
   O: 1 to 2 P at 1.51–1.59 Å, 0 to 2 Sn at 2.11–2.87 Å
G) P2_1/c, 165.2 Å³ per formula unit, relative energy 18.0 kJ/mol; a = 5.153 Å, b = 9.612 Å, c = 7.359 Å, β = 115.0 °
   Sn: 4 O at 2.10–2.73 Å
   P: 4 O at 1.51–1.58 Å
   O: 1 to 2 P at 1.51–1.58 Å, 0 to 2 Sn at 2.10–2.73 Å
H) P4_1, 158.2 Å³ per formula unit, relative energy 33.6 kJ/mol; a = 6.907 Å, c = 26.526 Å
   Sn: 4 to 5 O at 2.16–2.93 Å
   P: 4 O at 1.48–1.62 Å
   O: 1 to 2 P at 1.48–1.62 Å, 0 to 2 Sn at 2.16–2.93 Å


## LiSn2P3O10 polymorphs (±7 meV/atom)

1) P2_1/c, 224.2 Å³ per formula unit, energy above the lowest 1 meV/atom; a = 11.884 Å, b = 7.389 Å, c = 10.307 Å, β = 97.7 °
   Li: 4 O at 1.87–2.20 Å
   Sn: 3 to 4 O at 2.13–2.60 Å
   P: 4 O at 1.47–1.62 Å
   O: 1 to 2 P at 1.47–1.62 Å, 0 to 1 Sn at 2.13–2.60 Å, 0 to 1 Li at 1.87–2.20 Å

2) C2/c, 254.2 Å³ per formula unit, energy above the lowest 27 meV/atom; a = 11.873 Å, b = 10.040 Å, c = 9.929 Å, β = 120.8 °
   Li: 4 O at 1.83–2.21 Å
   Sn: 3 O at 2.10–2.18 Å
   P: 4 O at 1.48–1.64 Å
   O: 1 to 2 P at 1.48–1.64 Å, 0 to 1 Sn at 2.10–2.18 Å, 0 to 1 Li at 1.83–2.21 Å

3) P2_1, 228.2 Å³ per formula unit, energy above the lowest 0 meV/atom; a = 5.408 Å, b = 9.054 Å, c = 9.342 Å, β = 93.8 °
   Li: 4 O at 1.89–2.16 Å
   Sn: 4 O at 2.07–2.82 Å
   P: 4 O at 1.48–1.63 Å
   O: 1 to 2 P at 1.48–1.63 Å, 0 to 2 Sn at 2.07–2.82 Å, 0 to 1 Li at 1.89–2.16 Å


## Average Na voltages between lowest structures, 0 K (±0.14 V)

composition without Na  step                    Na per unit of it  voltage against Na metal (V)
SnP3                    SnP3 to Na5SnP3         0 to 5             0.82
Cs2MoBr6                Cs2MoBr6 to Cs2NaMoBr6  0 to 1             3.06
Cs2SbBr6                Cs2SbBr6 to Cs2NaSbBr6  0 to 1             3.24
Rb2MoBr6                Rb2MoBr6 to Rb2NaMoBr6  0 to 1             2.96